Crystal structures (computed, ±1.2 kcal/mol per atom)

### Ho2Nb3Ge4
Space group Pnma (No. 62), 36 atoms in the conventional cell
Cell: a = 6.945 Å, b = 13.434 Å, c = 7.109 Å
Ho ×8 at 0.9965 0.4059 0.8261; neighbours 7 Ge at 2.83–3.04 Å, 7 Nb at 3.34–3.81 Å, 4 Ho at 3.54–4.19 Å
Nb ×4 at 0.1652 0.7500 0.5114; neighbours 6 Ge at 2.71–2.82 Å, 4 Nb at 3.02–3.06 Å, 4 Ho at 3.38–3.41 Å
Nb ×8 at 0.3409 0.8734 0.8291; neighbours 6 Ge at 2.62–2.77 Å, 5 Nb at 3.02–3.65 Å, 5 Ho at 3.34–3.81 Å
Ge ×4 at 0.3045 0.7500 0.1392; neighbours 1 Ge at 2.60 Å, 4 Nb at 2.72–2.82 Å, 4 Ho at 2.84–2.97 Å
Ge ×4 at 0.0398 0.7500 0.8800; neighbours 1 Ge at 2.60 Å, 6 Nb at 2.62–2.76 Å, 2 Ho at 2.97 Å
Ge ×8 at 0.1743 0.9587 0.5399; neighbours 4 Nb at 2.62–2.81 Å, 1 Ge at 2.72 Å, 4 Ho at 2.83–3.04 Å
Volume 165.8 Å³ per formula unit, formation energy -176 kcal/mol

### Ba3Sr9Al4O16F4
Space group P422 (No. 89), 36 atoms in the conventional cell
Cell: a = 6.832 Å, c = 11.138 Å
Ba ×1 at 0.0000 0.0000 0.5000; neighbours 2 F at 2.80 Å, 8 O at 2.89 Å
Ba ×1 at 0.0000 0.0000 0.0000; neighbours 2 F at 2.77 Å, 8 O at 2.90 Å
Ba ×1 at 0.5000 0.5000 0.5000; neighbours 2 F at 2.86 Å, 8 O at 2.88 Å
Sr ×8 at 0.6676 0.1691 0.7511; neighbours 6 O at 2.46–2.69 Å, 2 F at 2.53 Å
Sr ×1 at 0.5000 0.5000 0.0000; neighbours 2 F at 2.71 Å, 8 O at 2.85 Å
Al ×2 at 0.0000 0.5000 0.0000; neighbours 4 O at 1.77 Å
Al ×2 at 0.5000 0.0000 0.5000; neighbours 4 O at 1.78 Å
O ×8 at 0.6373 0.1433 0.1026; neighbours 1 Al at 1.77 Å, 4 Sr at 2.46–2.85 Å, 1 Ba at 2.90 Å
O ×8 at 0.1400 0.6389 0.6038; neighbours 1 Al at 1.78 Å, 3 Sr at 2.48–2.68 Å, 2 Ba at 2.88 Å
F ×2 at 0.0000 0.0000 0.7514; neighbours 4 Sr at 2.55 Å, 2 Ba at 2.77–2.80 Å
F ×2 at 0.5000 0.5000 0.2435; neighbours 5 Sr at 2.53–2.71 Å, 1 Ba at 2.86 Å
Volume 519.8 Å³ per formula unit, formation energy -2876 kcal/mol

### TmNi2Si2
Space group I4/mmm (No. 139), 10 atoms in the conventional cell
Cell: a = 3.904 Å, c = 9.521 Å
Tm ×2 at 0.0000 0.0000 0.0000; neighbours 10 Si at 3.01–3.57 Å, 8 Ni at 3.08 Å, 4 Tm at 3.90 Å
Si ×4 at 0.5000 0.5000 0.1247; neighbours 4 Ni at 2.29 Å, 1 Si at 2.37 Å, 5 Tm at 3.01–3.57 Å
Ni ×4 at 0.0000 0.5000 0.2500; neighbours 4 Si at 2.29 Å, 4 Ni at 2.76 Å, 4 Tm at 3.08 Å
Volume 72.6 Å³ per formula unit, formation energy -97 kcal/mol
Same arrangement of atoms: CePd2As2, TbRu2Ge2, DyNi2Ge2, CeCo2P2